## Crystal structures (computed, from a machine-learned potential, ±0.04 eV per atom)

TlCd4V3O12
Space group Cc (No. 9), 80 atoms in the conventional cell
Cell: a = 13.010 Å, b = 13.493 Å, c = 7.033 Å, β = 115.34 °
Tl ×4; neighbours 6 O at 2.67–3.02 Å
V ×4; neighbours 4 O at 1.70–1.74 Å
V ×4; neighbours 4 O at 1.70–1.74 Å
V ×4; neighbours 4 O at 1.68–1.79 Å
Cd ×4; neighbours 6 O at 2.22–2.28 Å
Cd ×4; neighbours 6 O at 2.21–2.30 Å
Cd ×4; neighbours 6 O at 2.30–2.38 Å
Cd ×4; neighbours 5 O at 2.28–2.47 Å
O ×4; neighbours 1 V at 1.74 Å, 2 Cd at 2.22–2.28 Å
O ×4; neighbours 1 V at 1.72 Å, 2 Cd at 2.21–2.29 Å
O ×4; neighbours 1 V at 1.74 Å, 2 Cd at 2.30 Å
O ×4; neighbours 1 V at 1.79 Å, 3 Cd at 2.33–2.47 Å
O ×4; neighbours 1 V at 1.73 Å, 2 Cd at 2.24–2.30 Å
O ×4; neighbours 1 V at 1.72 Å, 2 Cd at 2.24–2.30 Å
O ×4; neighbours 1 V at 1.71 Å, 2 Cd at 2.30 Å, 1 Tl at 3.00 Å
O ×4; neighbours 1 V at 1.70 Å, 2 Cd at 2.27–2.38 Å, 1 Tl at 3.02 Å
O ×4; neighbours 1 V at 1.70 Å, 2 Cd at 2.27 Å
O ×4; neighbours 1 V at 1.69 Å, 2 Cd at 2.27–2.30 Å
O ×4; neighbours 1 V at 1.70 Å, 1 Cd at 2.21 Å, 2 Tl at 2.67–2.77 Å
O ×4; neighbours 1 V at 1.68 Å, 1 Cd at 2.22 Å, 2 Tl at 2.75–2.83 Å
Volume 279.0 Å³ per formula unit, formation energy -38.36 eV per formula unit

Cd3UO6
Space group P2_1/c (No. 14), 20 atoms in the conventional cell
Cell: a = 5.633 Å, b = 5.732 Å, c = 9.938 Å, β = 123.72 °
U ×2; neighbours 6 O at 2.04–2.16 Å
Cd ×2; neighbours 6 O at 2.24–2.33 Å
Cd ×4; neighbours 4 O at 2.22–2.25 Å
O ×4; neighbours 1 U at 2.16 Å, 3 Cd at 2.24–2.30 Å
O ×4; neighbours 1 U at 2.04 Å, 2 Cd at 2.22–2.33 Å
O ×4; neighbours 1 U at 2.05 Å, 2 Cd at 2.24 Å
Volume 133.4 Å³ per formula unit, formation energy -21.26 eV per formula unit

Cd2UO5
Space group C2/c (No. 15), 32 atoms in the conventional cell
Cell: a = 11.556 Å, b = 5.312 Å, c = 8.030 Å, β = 110.93 °
U ×4; neighbours 6 O at 1.94–2.26 Å
Cd ×8; neighbours 5 O at 2.15–2.58 Å
O ×8; neighbours 1 U at 1.94 Å, 2 Cd at 2.23–2.58 Å
O ×8; neighbours 1 U at 2.07 Å, 2 Cd at 2.15–2.20 Å
O ×4; neighbours 2 Cd at 2.26 Å, 2 U at 2.26 Å
Volume 115.1 Å³ per formula unit, formation energy -18.55 eV per formula unit

CdVO3
Space group Pm-3m (No. 221), 5 atoms in the conventional cell
Cell: a = 3.756 Å
V ×1; neighbours 6 O at 1.88 Å
Cd ×1
O ×3; neighbours 2 V at 1.88 Å
Volume 53.0 Å³ per formula unit, formation energy -9.48 eV per formula unit

CdV3O7
Space group Pnma (No. 62), 44 atoms in the conventional cell
Cell: a = 10.262 Å, b = 10.288 Å, c = 5.269 Å
V ×8; neighbours 5 O at 1.62–1.97 Å
V ×4; neighbours 5 O at 1.62–1.97 Å
Cd ×4; neighbours 7 O at 2.23–2.51 Å
O ×8; neighbours 3 V at 1.95–1.97 Å, 1 Cd at 2.41 Å
O ×8; neighbours 3 V at 1.95–1.97 Å, 1 Cd at 2.34 Å
O ×8; neighbours 1 V at 1.62 Å, 1 Cd at 2.23 Å
O ×4; neighbours 1 V at 1.62 Å, 1 Cd at 2.51 Å
Volume 139.1 Å³ per formula unit, formation energy -25.53 eV per formula unit

CdV2O10
Space group Cc (No. 9), 52 atoms in the conventional cell
Cell: a = 13.816 Å, b = 8.756 Å, c = 7.012 Å, β = 105.47 °
V ×4; neighbours 5 O at 1.66–1.98 Å
V ×4; neighbours 5 O at 1.65–1.99 Å
Cd ×4; neighbours 4 O at 2.15–2.18 Å
O ×4; neighbours 1 V at 1.66 Å, 1 Cd at 2.16 Å
O ×4; neighbours 1 V at 1.66 Å, 1 Cd at 2.17 Å
O ×4; neighbours 3 V at 1.88–1.98 Å
O ×4; neighbours 3 V at 1.88–1.99 Å
O ×4; neighbours 1 V at 1.66 Å, 1 Cd at 2.15 Å
O ×4; neighbours 1 V at 1.65 Å, 1 Cd at 2.18 Å
O ×4; neighbours 1 O at 1.21 Å
O ×4; neighbours 1 O at 1.21 Å
O ×4; neighbours 1 O at 1.21 Å
O ×4; neighbours 1 O at 1.21 Å
Volume 204.4 Å³ per formula unit, formation energy -18.80 eV per formula unit